## Crystal structures (calculated, machine-learned potential, ±0.7 kcal/mol per atom)

### Na3CaB5O10
Space group P-1 (No. 2), 76 atoms in the conventional cell
Cell: a = 7.375 Å, b = 9.728 Å, c = 12.794 Å, α = 90.48 °, β = 90.73 °, γ = 109.44 °
Na ×2 at 0.5057 0.2668 0.2285
Na ×2 at 0.1343 0.0570 0.1103
Na ×2 at 0.1846 0.6887 0.0001
Na ×2 at 0.3835 0.9596 0.3868
Na ×2 at 0.0060 0.7724 0.2583
Na ×2 at 0.6881 0.6658 0.5183
Ca ×2 at 0.4713 0.6099 0.2676
Ca ×2 at 0.9985 0.3666 0.2439
B ×2 at 0.8313 0.3673 0.5855
B ×2 at 0.6952 0.4036 0.4172
B ×2 at 0.8373 0.1999 0.4362
B ×2 at 0.7410 0.9333 0.3853
B ×2 at 0.0715 0.0941 0.3486
B ×2 at 0.2837 0.3717 0.0751
B ×2 at 0.2252 0.4450 0.8997
B ×2 at 0.3349 0.2256 0.9223
B ×2 at 0.2432 0.9598 0.8741
B ×2 at 0.5827 0.1141 0.8651
O ×2 at 0.8479 0.4003 0.6873
O ×2 at 0.8677 0.2474 0.5459
O ×2 at 0.7633 0.4521 0.5184
O ×2 at 0.7526 0.2932 0.3742
O ×2 at 0.5773 0.4610 0.3705
O ×2 at 0.7049 0.0505 0.4327
O ×2 at 0.0217 0.2121 0.3882
O ×2 at 0.9236 0.9575 0.3446
O ×2 at 0.6046 0.8029 0.3806
O ×2 at 0.2460 0.1111 0.3170
O ×2 at 0.2997 0.4033 0.1768
O ×2 at 0.3537 0.2693 0.0329
O ×2 at 0.1928 0.4430 0.0081
O ×2 at 0.2721 0.3292 0.8575
O ×2 at 0.2076 0.5531 0.8443
O ×2 at 0.1983 0.0791 0.9115
O ×2 at 0.5237 0.2354 0.8826
O ×2 at 0.4358 0.9786 0.8503
O ×2 at 0.1059 0.8310 0.8641
O ×2 at 0.7673 0.1322 0.8631
Volume 216.4 Å³ per formula unit, formation energy -1199 kcal/mol

---

### NaCaB5O14
Space group P2_1/c (No. 14), 84 atoms in the conventional cell
Cell: a = 6.481 Å, b = 10.035 Å, c = 16.419 Å, β = 98.19 °
Na ×4 at 0.7675 0.7759 0.2869
Ca ×4 at 0.3243 0.5951 0.0993
B ×4 at 0.6942 0.7262 0.5669
B ×4 at 0.5280 0.8173 0.4336
B ×4 at 0.9095 0.8090 0.4782
B ×4 at 0.1789 0.9081 0.3985
B ×4 at 0.2857 0.7220 0.3241
O ×4 at 0.5131 0.7527 0.6804
O ×4 at 0.6964 0.6978 0.6481
O ×4 at 0.8833 0.7174 0.5375
O ×4 at 0.5211 0.7704 0.5182
O ×4 at 0.7442 0.8579 0.4256
O ×4 at 0.3988 0.9345 0.4165
O ×4 at 0.4691 0.7130 0.3720
O ×4 at 0.1058 0.8544 0.4741
O ×4 at 0.1317 0.8098 0.3313
O ×4 at 0.2319 0.6318 0.2556
O ×4 at 0.9511 0.5258 0.1146
O ×4 at 0.3791 0.5396 0.2495
O ×4 at 0.8645 0.5341 0.3655
O ×4 at 0.2377 0.5255 0.5906
Volume 264.2 Å³ per formula unit, formation energy -947 kcal/mol

---

### NaCa4B3O9
Space group Ama2 (No. 40), 68 atoms in the conventional cell
Cell: a = 10.629 Å, b = 11.178 Å, c = 6.457 Å
Na ×4 at 0.7500 0.5723 0.0426
Ca ×8 at 0.5279 0.2858 0.1078
Ca ×4 at 0.5000 0.5000 0.4668
Ca ×4 at 0.7500 0.3500 0.7412
B ×4 at 0.7500 0.1222 0.9554
B ×4 at 0.7500 0.3289 0.3151
B ×4 at 0.5000 0.5000 0.8912
O ×4 at 0.7500 0.3599 0.1098
O ×4 at 0.5000 0.5000 0.1028
O ×8 at 0.5283 0.3961 0.7861
O ×8 at 0.6388 0.1612 0.8613
O ×8 at 0.6384 0.8114 0.9211
O ×4 at 0.7500 0.5465 0.6200
Volume 191.8 Å³ per formula unit, formation energy -1221 kcal/mol